Crystal structure (computed, ±5 kJ/mol per atom)

Y12Ni6Pb
Space group Im-3 (No. 204), 38 atoms in the conventional cell
Cell: a = 9.698 Å
Y ×24 at 0.1882 0.0000 0.3030; neighbours 4 Ni at 2.65–3.49 Å, 1 Pb at 3.46 Å, 10 Y at 3.58–3.82 Å
Ni ×12 at 0.3772 0.0000 0.5000; neighbours 1 Ni at 2.38 Å, 8 Y at 2.65–3.49 Å
Pb ×2 at 0.5000 0.5000 0.5000; neighbours 12 Y at 3.46 Å
Volume 456.1 Å³ per formula unit, formation energy -718 kJ/mol
Same arrangement of atoms: Pr12Co6Pb, Pr12Co6In, Nd12Co6Pb, Sm12Co6Pb